## Relaxed crystal structures (computed, from a machine-learned potential, ±0.7 kcal/mol per atom)

PrCrO4
Space group Fddd (No. 70), 48 atoms in the conventional cell, origin choice 2
Cell: a = 6.406 Å, b = 10.200 Å, c = 10.461 Å
Pr ×8 at 0.8750 0.8750 0.8750; neighbours 8 O at 2.41–2.48 Å
Cr ×8 at 0.1250 0.6250 0.1250; neighbours 4 O at 1.70 Å
O ×32 at 0.5463 0.7809 0.9590; neighbours 1 Cr at 1.70 Å, 2 Pr at 2.41–2.48 Å
Volume 85.4 Å³ per formula unit, formation energy -377 kcal/mol

PrCr2O2
Space group P-1 (No. 2), 20 atoms in the conventional cell
Cell: a = 3.881 Å, b = 7.217 Å, c = 11.260 Å, α = 74.13 °, β = 88.26 °, γ = 80.04 °
Pr ×2 at 0.3560 0.2503 0.5866; neighbours 6 O at 2.40–2.82 Å
Pr ×2 at 0.5197 0.2450 0.9629; neighbours 4 O at 2.40–2.56 Å
Cr ×2 at 0.0371 0.0066 0.1861; neighbours 2 O at 1.98 Å, 1 Cr at 2.61 Å
Cr ×2 at 0.5255 0.4141 0.2974; neighbours 3 O at 1.95–2.03 Å, 2 Cr at 2.47–2.52 Å
Cr ×2 at 0.0206 0.8701 0.6102; neighbours 3 O at 1.91–2.18 Å, 1 Cr at 2.47 Å
Cr ×2 at 0.0071 0.6153 0.8599; neighbours 2 O at 1.93–1.98 Å, 2 Cr at 2.52–2.61 Å
O ×2 at 0.4494 0.0298 0.8357; neighbours 2 Cr at 1.98 Å, 3 Pr at 2.43–2.82 Å
O ×2 at 0.2095 0.6103 0.5475; neighbours 2 Cr at 2.00–2.18 Å, 3 Pr at 2.40–2.59 Å
O ×2 at 0.4683 0.1394 0.3930; neighbours 3 Cr at 1.91–2.03 Å, 2 Pr at 2.52–2.72 Å
O ×2 at 0.4784 0.4121 0.1257; neighbours 3 Cr at 1.93–1.98 Å, 2 Pr at 2.40–2.44 Å
Volume 74.7 Å³ per formula unit, formation energy -181 kcal/mol

SrPrCrSnO6
Space group F-43m (No. 216), 40 atoms in the conventional cell
Cell: a = 7.870 Å
Sr ×4 at 0.5000 0.5000 0.5000; neighbours 12 O at 2.78 Å
Pr ×4 at 0.5000 0.0000 0.5000; neighbours 12 O at 2.78 Å
Cr ×4 at 0.7500 0.2500 0.7500; neighbours 6 O at 1.94 Å
Sn ×4 at 0.2500 0.7500 0.2500; neighbours 6 O at 2.00 Å
O ×24 at 0.4963 0.7500 0.7500; neighbours 1 Cr at 1.94 Å, 1 Sn at 2.00 Å, 2 Sr at 2.78 Å, 2 Pr at 2.78 Å
Volume 121.9 Å³ per formula unit, formation energy -638 kcal/mol
Same arrangement of atoms: BaTbEuBiO6, NaCaInWO6, NaLaHfNbO6, KLaZrTiO6